# Lowest-energy products of mixtures of solids, 0 K (computed)

Nd2O3 + NiO: no products of lower energy found

Be3N2 + HoN: no products of lower energy found

SbBr3 + Sc -> Sb + ScBr3
Formation energies (eV): SbBr3 −2.60; Sc 0.00; Sb 0.00; ScBr3 −7.37.
ΔE = 1×(0.00) + 1×(−7.37) − 1×(−2.60) − 1×(0.00) = −4.77 ± 0.1 eV

SiTe2 + 4 Rb -> Si + 2 Rb2Te
Formation energies (eV): SiTe2 0.0766; Rb 0.0000; Si 0.0000; Rb2Te −3.5190.
ΔE = 1×(0.0000) + 2×(−3.5190) − 1×(0.0766) − 4×(0.0000) ≈ −7.11 ± 0.3 eV

LaCl3 + Cr: no products of lower energy found

MnI2 + Nb: no products of lower energy found

As2Se3 + 3 Ni -> NiSe + 2 NiAsSe
Formation energies (eV): As2Se3 −0.705; Ni 0.000; NiSe −0.812; NiAsSe −1.166.
ΔE = 1×(−0.812) + 2×(−1.166) − 1×(−0.705) − 3×(0.000) ≈ −2.44 ± 0.3 eV

GeCl4 + MgCl2: no products of lower energy found

MgF2 + Pb: no products of lower energy found

ThSe2 + Er2Se3: no products of lower energy found

* * *

SrTe + K: no products of lower energy found

Rb2Te + Sm2Te3 ⟶ 2 RbSmTe2
Formation energies (eV): Rb2Te -3.519; Sm2Te3 -8.409; RbSmTe2 -6.513.
ΔE = 2×(-6.513) − 1×(-3.519) − 1×(-8.409) ≈ -1.10 ± 0.2 eV

Sb2S3 + MgS: no products of lower energy found

ZnCl2 + CCl3: no products of lower energy found

* * *

NaBr + BBr3: no products of lower energy found
EuCl3 + CuCl2: no products of lower energy found
3 SbF3 + 2 IrF3 -> 2 Ir + 3 SbF5   -37 ± 9 kcal/mol
Y2Te3 + Cd: no products of lower energy found
BiI3 + HgI2: no products of lower energy found
AcBr3 + SiBr4: no products of lower energy found
Hg2Cl2 + Cd -> 2 Hg + CdCl2   -31 ± 2 kcal/mol
VCl5 + CCl4: no products of lower energy found

* * *

RuO2 + 2 Pb = Ru + 2 PbO   -30 ± 2 kcal/mol
CO2 + 4 Li = C + 2 Li2O   -185 ± 3 kcal/mol
3 WS2 + 4 Ac = 3 W + 2 Ac2S3   -387 ± 30 kcal/mol